# Crystal structures (computed, from a machine-learned potential, ±1.2 kcal/mol per atom)

### Cu2WSe4
Space group P-42m (No. 111), 7 atoms in the conventional cell
Cell: a = 5.511 Å, c = 5.273 Å
Cu ×2 at 0.5000 0.0000 0.5000; neighbours 4 Se at 2.41 Å
W ×1 at 0.0000 0.0000 0.0000; neighbours 4 Se at 2.34 Å
Se ×4 at 0.2566 0.7434 0.2310; neighbours 1 W at 2.34 Å, 2 Cu at 2.41 Å
Volume 160.1 Å³ per formula unit, formation energy -31 kcal/mol

---

### ScHf2Ga3
Space group Imm2 (No. 44), 48 atoms in the conventional cell
Cell: a = 3.828 Å, b = 3.884 Å, c = 60.660 Å
Hf ×2 at 0.5000 0.0000 0.2325; neighbours 7 Ga at 2.75–2.98 Å, 8 Hf at 3.46–3.88 Å, 2 Sc at 3.51 Å
Hf ×2 at 0.0000 0.5000 0.0661; neighbours 7 Ga at 2.74–2.98 Å, 8 Hf at 3.46–3.88 Å, 2 Sc at 3.51 Å
Hf ×2 at 0.0000 0.0000 0.4816; neighbours 7 Ga at 2.78–2.96 Å, 6 Hf at 3.40–3.88 Å, 4 Sc at 3.50 Å
Hf ×2 at 0.5000 0.5000 0.3147; neighbours 7 Ga at 2.79–2.97 Å, 6 Hf at 3.44–3.88 Å, 4 Sc at 3.48 Å
Hf ×2 at 0.0000 0.0000 0.1482; neighbours 7 Ga at 2.79–2.96 Å, 6 Hf at 3.44–3.88 Å, 4 Sc at 3.50 Å
Hf ×2 at 0.5000 0.0000 0.4352; neighbours 7 Ga at 2.79–2.97 Å, 6 Hf at 3.40–3.88 Å, 4 Sc at 3.49 Å
Hf ×2 at 0.0000 0.5000 0.2676; neighbours 7 Ga at 2.77–2.99 Å, 10 Hf at 3.44–3.88 Å
Hf ×2 at 0.5000 0.0000 0.1011; neighbours 7 Ga at 2.77–2.99 Å, 10 Hf at 3.44–3.88 Å
Sc ×2 at 0.0000 0.0000 0.3505; neighbours 7 Ga at 2.76–3.00 Å, 4 Hf at 3.48 Å, 6 Sc at 3.54–3.88 Å
Sc ×2 at 0.5000 0.5000 0.1843; neighbours 7 Ga at 2.77–2.98 Å, 6 Hf at 3.50–3.51 Å, 4 Sc at 3.83–3.88 Å
Sc ×2 at 0.0000 0.0000 0.0179; neighbours 7 Ga at 2.76–2.98 Å, 6 Hf at 3.50 Å, 4 Sc at 3.83–3.88 Å
Sc ×2 at 0.0000 0.5000 0.3993; neighbours 7 Ga at 2.76–3.00 Å, 4 Hf at 3.49 Å, 6 Sc at 3.54–3.88 Å
Ga ×2 at 0.5000 0.5000 0.4723; neighbours 2 Ga at 2.54 Å, 1 Sc at 2.76 Å, 6 Hf at 2.78–2.97 Å
Ga ×2 at 0.0000 0.0000 0.3050; neighbours 2 Ga at 2.53 Å, 1 Sc at 2.76 Å, 6 Hf at 2.79–2.99 Å
Ga ×2 at 0.5000 0.5000 0.1387; neighbours 2 Ga at 2.53 Å, 1 Sc at 2.77 Å, 6 Hf at 2.79–2.99 Å
Ga ×2 at 0.0000 0.5000 0.4447; neighbours 2 Ga at 2.54 Å, 1 Sc at 2.76 Å, 6 Hf at 2.79–2.96 Å
Ga ×2 at 0.5000 0.0000 0.2778; neighbours 2 Ga at 2.53 Å, 7 Hf at 2.75–2.97 Å
Ga ×2 at 0.0000 0.5000 0.1114; neighbours 2 Ga at 2.53 Å, 7 Hf at 2.74–2.96 Å
Ga ×2 at 0.5000 0.5000 0.3613; neighbours 2 Ga at 2.55 Å, 6 Sc at 2.80–3.00 Å, 1 Hf at 2.82 Å
Ga ×2 at 0.0000 0.0000 0.1949; neighbours 2 Ga at 2.54 Å, 4 Sc at 2.80 Å, 3 Hf at 2.83–2.98 Å
Ga ×2 at 0.5000 0.5000 0.0285; neighbours 2 Ga at 2.54 Å, 4 Sc at 2.80 Å, 3 Hf at 2.84–2.98 Å
Ga ×2 at 0.5000 0.0000 0.3885; neighbours 2 Ga at 2.55 Å, 6 Sc at 2.80–3.00 Å, 1 Hf at 2.83 Å
Ga ×2 at 0.0000 0.5000 0.2219; neighbours 2 Ga at 2.54 Å, 5 Hf at 2.77–2.80 Å, 2 Sc at 2.98 Å
Ga ×2 at 0.5000 0.0000 0.0555; neighbours 2 Ga at 2.54 Å, 5 Hf at 2.77–2.80 Å, 2 Sc at 2.98 Å
Volume 112.7 Å³ per formula unit, formation energy -85 kcal/mol

---

### CoV2Se4
Space group C2/m (No. 12), 14 atoms in the conventional cell
Cell: a = 12.733 Å, b = 3.404 Å, c = 6.102 Å, β = 116.49 °
V ×4 at 0.7572 0.5000 0.8117; neighbours 6 Se at 2.43–2.65 Å
Co ×2 at 0.5000 0.5000 0.5000; neighbours 6 Se at 2.42–2.48 Å
Se ×4 at 0.8637 0.5000 0.5241; neighbours 2 Co at 2.48 Å, 3 V at 2.58–2.65 Å
Se ×4 at 0.6030 0.5000 0.9428; neighbours 1 Co at 2.42 Å, 3 V at 2.43 Å
Volume 118.4 Å³ per formula unit, formation energy -121 kcal/mol

---

### MgEu2IrO6
Space group P2_1/c (No. 14), 20 atoms in the conventional cell
Cell: a = 5.361 Å, b = 5.676 Å, c = 9.332 Å, β = 124.89 °
Eu ×4 at 0.2680 0.0689 0.2487; neighbours 9 O at 2.29–3.21 Å
Mg ×2 at 0.0000 0.0000 0.5000; neighbours 6 O at 2.02–2.08 Å
Ir ×2 at 0.5000 0.5000 0.5000; neighbours 6 O at 1.99–2.03 Å
O ×4 at 0.7538 0.3040 0.4458; neighbours 1 Ir at 2.03 Å, 1 Mg at 2.05 Å, 3 Eu at 2.31–2.68 Å
O ×4 at 0.1449 0.4638 0.2523; neighbours 1 Ir at 1.99 Å, 1 Mg at 2.02 Å, 3 Eu at 2.29–3.21 Å
O ×4 at 0.6316 0.7986 0.4454; neighbours 1 Ir at 2.01 Å, 1 Mg at 2.08 Å, 3 Eu at 2.33–2.69 Å
Volume 116.5 Å³ per formula unit, formation energy -605 kcal/mol

---

### RbLiSO4
Space group Pna2_1 (No. 33), 140 atoms in the conventional cell
Cell: a = 9.340 Å, b = 5.082 Å, c = 43.383 Å
Rb ×4 at 0.5121 0.0279 0.3998; neighbours 11 O at 2.88–3.67 Å
Rb ×4 at 0.4914 0.9584 0.2998; neighbours 10 O at 2.89–3.31 Å
Rb ×4 at 0.5158 0.0441 0.1994; neighbours 10 O at 2.89–3.26 Å
Rb ×4 at 0.4898 0.0235 0.0999; neighbours 11 O at 2.87–3.71 Å
Rb ×4 at 0.5137 0.9569 0.9995; neighbours 11 O at 2.90–3.75 Å
Li ×4 at 0.3298 0.4610 0.4359; neighbours 4 O at 1.89–1.94 Å
Li ×4 at 0.6627 0.4424 0.3357; neighbours 4 O at 1.91–1.93 Å
Li ×4 at 0.3418 0.5595 0.2358; neighbours 4 O at 1.91–1.93 Å
Li ×4 at 0.6710 0.4595 0.1357; neighbours 4 O at 1.89–1.94 Å
Li ×4 at 0.3405 0.4427 0.0358; neighbours 4 O at 1.91–1.93 Å
S ×4 at 0.6653 0.5487 0.4586; neighbours 4 O at 1.47 Å
S ×4 at 0.3281 0.5566 0.3584; neighbours 4 O at 1.47 Å
S ×4 at 0.6776 0.4403 0.2583; neighbours 4 O at 1.47 Å
S ×4 at 0.3357 0.5502 0.1585; neighbours 4 O at 1.47 Å
S ×4 at 0.6752 0.5557 0.0582; neighbours 4 O at 1.47 Å
O ×4 at 0.6767 0.5052 0.4921; neighbours 1 S at 1.47 Å, 1 Li at 1.92 Å, 3 Rb at 2.92–3.28 Å
O ×4 at 0.3400 0.5096 0.3918; neighbours 1 S at 1.47 Å, 1 Li at 1.93 Å, 3 Rb at 2.95–3.11 Å
O ×4 at 0.6704 0.4925 0.2917; neighbours 1 S at 1.47 Å, 1 Li at 1.93 Å, 3 Rb at 2.92–3.21 Å
O ×4 at 0.3274 0.5068 0.1920; neighbours 1 S at 1.47 Å, 1 Li at 1.92 Å, 3 Rb at 2.94–3.26 Å
O ×4 at 0.6615 0.5041 0.0915; neighbours 1 S at 1.47 Å, 1 Li at 1.93 Å, 3 Rb at 2.94–3.11 Å
O ×4 at 0.5250 0.4548 0.4479; neighbours 1 S at 1.47 Å, 1 Li at 1.90 Å, 4 Rb at 3.01–3.75 Å
O ×4 at 0.4594 0.4667 0.3429; neighbours 1 S at 1.47 Å, 1 Li at 1.93 Å, 3 Rb at 3.14–3.36 Å
O ×4 at 0.5447 0.5306 0.2435; neighbours 1 S at 1.47 Å, 1 Li at 1.93 Å, 3 Rb at 3.14–3.31 Å
O ×4 at 0.4750 0.4565 0.1472; neighbours 1 S at 1.47 Å, 1 Li at 1.90 Å, 3 Rb at 3.01–3.54 Å
O ×4 at 0.5446 0.4685 0.0422; neighbours 1 S at 1.47 Å, 1 Li at 1.93 Å, 3 Rb at 3.11–3.41 Å
O ×4 at 0.6787 0.8324 0.4521; neighbours 1 S at 1.47 Å, 1 Li at 1.89 Å, 2 Rb at 2.92 Å
O ×4 at 0.3093 0.8411 0.3530; neighbours 1 S at 1.48 Å, 1 Li at 1.91 Å, 2 Rb at 2.93 Å
O ×4 at 0.8018 0.5791 0.2452; neighbours 1 S at 1.47 Å, 1 Li at 1.92 Å, 2 Rb at 2.89–2.96 Å
O ×4 at 0.3215 0.8338 0.1521; neighbours 1 S at 1.47 Å, 1 Li at 1.89 Å, 2 Rb at 2.92–2.94 Å
O ×4 at 0.6945 0.8410 0.0535; neighbours 1 S at 1.48 Å, 1 Li at 1.91 Å, 2 Rb at 2.93–2.94 Å
O ×4 at 0.2191 0.5953 0.9429; neighbours 1 S at 1.47 Å, 1 Li at 1.94 Å, 3 Rb at 2.88–3.67 Å
O ×4 at 0.7972 0.5851 0.8462; neighbours 1 S at 1.47 Å, 1 Li at 1.91 Å, 2 Rb at 2.89–2.94 Å
O ×4 at 0.3054 0.8445 0.7533; neighbours 1 S at 1.47 Å, 1 Li at 1.91 Å, 2 Rb at 2.93–2.95 Å
O ×4 at 0.7812 0.5943 0.6433; neighbours 1 S at 1.47 Å, 1 Li at 1.94 Å, 3 Rb at 2.87–3.71 Å
O ×4 at 0.1988 0.5846 0.5461; neighbours 1 S at 1.47 Å, 1 Li at 1.91 Å, 2 Rb at 2.90–2.94 Å
Volume 103.0 Å³ per formula unit, formation energy -348 kcal/mol

---

### SmPtAl
Space group Pnma (No. 62), 12 atoms in the conventional cell
Cell: a = 7.020 Å, b = 4.398 Å, c = 7.732 Å
Sm ×4 at 0.5259 0.7500 0.6833; neighbours 6 Pt at 2.89–3.74 Å, 6 Al at 3.09–3.30 Å, 6 Sm at 3.61–4.40 Å
Al ×4 at 0.6470 0.7500 0.0672; neighbours 4 Pt at 2.60–2.65 Å, 6 Sm at 3.09–3.30 Å
Pt ×4 at 0.7792 0.7500 0.3882; neighbours 4 Al at 2.60–2.65 Å, 6 Sm at 2.89–3.74 Å
Volume 59.7 Å³ per formula unit, formation energy -78 kcal/mol

---

### LiCa9CoP7O28
Space group R3c (No. 161), 276 atoms in the conventional cell
Cell: a = 10.254 Å, c = 36.957 Å
Li ×6 at 0.0000 0.0000 0.1815; neighbours 3 O at 2.20 Å
Ca ×18 at 0.3952 0.2031 0.2671; neighbours 8 O at 2.31–2.78 Å
Ca ×18 at 0.8107 0.6024 0.1589; neighbours 9 O at 2.37–3.03 Å
Ca ×18 at 0.2886 0.1302 0.0643; neighbours 8 O at 2.33–2.71 Å
Co ×6 at 0.3333 0.6667 0.1693; neighbours 6 O at 2.08 Å
P ×18 at 0.5260 0.5144 0.1987; neighbours 4 O at 1.53–1.54 Å
P ×18 at 0.6937 0.8641 0.1353; neighbours 4 O at 1.52–1.56 Å
P ×6 at 0.0000 0.0000 0.2665; neighbours 4 O at 1.53 Å
O ×18 at 0.2437 0.4812 0.1347; neighbours 1 P at 1.56 Å, 1 Co at 2.09 Å, 2 Ca at 2.48 Å
O ×18 at 0.9078 0.5450 0.2181; neighbours 1 P at 1.53 Å, 3 Ca at 2.31–2.71 Å
O ×18 at 0.9376 0.3126 0.2108; neighbours 1 P at 1.53 Å, 3 Ca at 2.37–2.57 Å
O ×18 at 0.2891 0.1520 0.3250; neighbours 1 P at 1.53 Å, 3 Ca at 2.34–2.51 Å
O ×18 at 0.0574 0.3887 0.2791; neighbours 1 P at 1.54 Å, 3 Ca at 2.36–2.45 Å
O ×18 at 0.7605 0.9250 0.1731; neighbours 1 P at 1.54 Å, 1 Li at 2.20 Å, 2 Ca at 2.49–2.62 Å
O ×18 at 0.3453 0.4366 0.2866; neighbours 1 P at 1.52 Å, 3 Ca at 2.42–2.78 Å
O ×18 at 0.4283 0.5867 0.2065; neighbours 1 P at 1.54 Å, 1 Co at 2.08 Å, 2 Ca at 2.41–2.42 Å
O ×18 at 0.6660 0.4748 0.0864; neighbours 1 P at 1.54 Å, 3 Ca at 2.33–3.03 Å
O ×6 at 0.6667 0.3333 0.1413; neighbours 1 P at 1.53 Å, 3 Ca at 2.48 Å
Volume 560.9 Å³ per formula unit, formation energy -3322 kcal/mol
Same arrangement of atoms: LiCa9MgP7O28, LiCa9MnP7O28

---

### CoAlN2
Space group I-42d (No. 122), 16 atoms in the conventional cell
Cell: a = 4.385 Å, c = 8.743 Å
Al ×4 at 0.0000 0.5000 0.7500; neighbours 4 N at 1.88 Å
Co ×4 at 0.5000 0.0000 0.7500; neighbours 4 N at 1.91 Å
N ×8 at 0.7568 0.2500 0.6250; neighbours 2 Al at 1.88 Å, 2 Co at 1.91 Å
Volume 42.0 Å³ per formula unit, formation energy -40 kcal/mol
Same arrangement of atoms: TlCuS2, CuGaS2, CuAlSe2, GaFeN2

---

# Crystal structures (±0.03 eV per atom)

K2CeCl5
Space group Pnma (No. 62), 32 atoms in the conventional cell
Cell: a = 12.569 Å, b = 8.729 Å, c = 7.896 Å
K ×8; neighbours 9 Cl at 3.12–3.90 Å
Ce ×4; neighbours 7 Cl at 2.77–2.86 Å
Cl ×4; neighbours 1 Ce at 2.81 Å, 4 K at 3.13–3.18 Å
Cl ×4; neighbours 1 Ce at 2.77 Å, 4 K at 3.23–3.29 Å
Cl ×4; neighbours 1 Ce at 2.79 Å, 4 K at 3.12–3.16 Å
Cl ×8; neighbours 2 Ce at 2.82–2.86 Å, 3 K at 3.25–3.90 Å
Volume 216.6 Å³ per formula unit, formation energy -20.33 eV per formula unit

---

In2Se6O15
Space group Pc (No. 7), 92 atoms in the conventional cell
Cell: a = 11.069 Å, b = 13.251 Å, c = 9.620 Å, β = 105.27 °
In ×2; neighbours 6 O at 2.13–2.16 Å
In ×2; neighbours 6 O at 2.12–2.17 Å
In ×2; neighbours 6 O at 2.12–2.16 Å
In ×2; neighbours 6 O at 2.13–2.16 Å
Se ×2; neighbours 3 O at 1.66–1.79 Å
Se ×2; neighbours 3 O at 1.67–1.80 Å
Se ×2; neighbours 3 O at 1.66–1.82 Å
Se ×2; neighbours 3 O at 1.66–1.82 Å
Se ×2; neighbours 3 O at 1.67–1.82 Å
Se ×2; neighbours 3 O at 1.66–1.82 Å
Se ×2; neighbours 3 O at 1.66–1.80 Å
Se ×2; neighbours 3 O at 1.67–1.79 Å
Se ×2; neighbours 3 O at 1.67–1.81 Å
Se ×2; neighbours 3 O at 1.66–1.80 Å
Se ×2; neighbours 3 O at 1.67–1.80 Å
Se ×2; neighbours 3 O at 1.67–1.80 Å
O ×2; neighbours 2 Se at 1.80–1.82 Å
O ×2; neighbours 2 Se at 1.79–1.82 Å
O ×2; neighbours 2 Se at 1.80–1.82 Å
O ×2; neighbours 2 Se at 1.79–1.82 Å
O ×2; neighbours 2 Se at 1.80 Å
O ×2; neighbours 2 Se at 1.80 Å
O ×2; neighbours 1 Se at 1.67 Å, 1 In at 2.16 Å
O ×2; neighbours 1 Se at 1.67 Å, 1 In at 2.16 Å
O ×2; neighbours 1 Se at 1.67 Å, 1 In at 2.14 Å
O ×2; neighbours 1 Se at 1.67 Å, 1 In at 2.14 Å
O ×2; neighbours 1 Se at 1.66 Å, 1 In at 2.13 Å
O ×2; neighbours 1 Se at 1.66 Å, 1 In at 2.13 Å
O ×2; neighbours 1 Se at 1.66 Å, 1 In at 2.13 Å
O ×2; neighbours 1 Se at 1.67 Å, 1 In at 2.15 Å
O ×2; neighbours 1 Se at 1.67 Å, 1 In at 2.14 Å
O ×2; neighbours 1 Se at 1.67 Å, 1 In at 2.17 Å
O ×2; neighbours 1 Se at 1.66 Å, 1 In at 2.16 Å
O ×2; neighbours 1 Se at 1.67 Å, 1 In at 2.13 Å
O ×2; neighbours 1 Se at 1.67 Å, 1 In at 2.14 Å
O ×2; neighbours 1 Se at 1.66 Å, 1 In at 2.16 Å
O ×2; neighbours 1 Se at 1.67 Å, 1 In at 2.13 Å
O ×2; neighbours 1 Se at 1.67 Å, 1 In at 2.14 Å
O ×2; neighbours 1 Se at 1.67 Å, 1 In at 2.14 Å
O ×2; neighbours 1 Se at 1.66 Å, 1 In at 2.12 Å
O ×2; neighbours 1 Se at 1.67 Å, 1 In at 2.13 Å
O ×2; neighbours 1 Se at 1.67 Å, 1 In at 2.13 Å
O ×2; neighbours 1 Se at 1.67 Å, 1 In at 2.14 Å
O ×2; neighbours 1 Se at 1.69 Å, 1 In at 2.14 Å
O ×2; neighbours 1 Se at 1.67 Å, 1 In at 2.16 Å
O ×2; neighbours 1 Se at 1.67 Å, 1 In at 2.12 Å
Volume 340.3 Å³ per formula unit, formation energy -25.48 eV per formula unit